# Crystal structures (calculated, ±0.05 eV/atom)

### MgMn2O4
Space group P1 (No. 1), 42 atoms in the conventional cell
Cell: a = 5.739 Å, b = 6.089 Å, c = 14.631 Å, α = 85.01 °, β = 89.95 °, γ = 61.98 °
Mg ×1; neighbours 4 O at 1.93–2.04 Å
Mg ×1; neighbours 4 O at 1.95–1.98 Å
Mg ×1; neighbours 6 O at 2.01–2.15 Å
Mg ×1; neighbours 4 O at 1.96–2.03 Å
Mg ×1; neighbours 4 O at 1.96–1.99 Å
Mg ×1; neighbours 4 O at 1.95–1.97 Å
Mn ×1; neighbours 6 O at 1.92–2.28 Å
Mn ×1; neighbours 6 O at 1.89–2.26 Å
Mn ×1; neighbours 6 O at 1.92–2.25 Å
Mn ×1; neighbours 6 O at 1.93–2.28 Å
Mn ×1; neighbours 6 O at 1.90–2.28 Å
Mn ×1; neighbours 6 O at 1.91–2.28 Å
Mn ×1; neighbours 6 O at 1.91–2.02 Å
Mn ×1; neighbours 6 O at 1.92–2.25 Å
Mn ×1; neighbours 6 O at 1.93–2.25 Å
Mn ×1; neighbours 6 O at 1.91–2.24 Å
Mn ×1; neighbours 6 O at 1.86–2.26 Å
Mn ×1; neighbours 4 O at 1.99–2.06 Å
O ×1; neighbours 2 Mn at 1.94 Å, 2 Mg at 1.99–2.11 Å
O ×1; neighbours 3 Mn at 1.92–2.26 Å, 1 Mg at 1.95 Å
O ×1; neighbours 2 Mn at 1.89–2.18 Å, 2 Mg at 1.93–2.01 Å
O ×1; neighbours 2 Mn at 1.89–2.17 Å, 2 Mg at 1.93–2.01 Å
O ×1; neighbours 3 Mn at 1.90–2.28 Å, 1 Mg at 1.96 Å
O ×1; neighbours 3 Mn at 1.92–2.28 Å, 1 Mg at 1.97 Å
O ×1; neighbours 3 Mn at 1.90–2.28 Å, 1 Mg at 1.97 Å
O ×1; neighbours 4 Mn at 1.93–2.24 Å
O ×1; neighbours 3 Mn at 1.91–2.23 Å, 1 Mg at 1.98 Å
O ×1; neighbours 3 Mn at 1.93–2.28 Å, 1 Mg at 1.97 Å
O ×1; neighbours 3 Mn at 1.94–2.21 Å, 1 Mg at 1.97 Å
O ×1; neighbours 3 Mn at 1.91–2.23 Å, 1 Mg at 1.97 Å
O ×1; neighbours 3 Mn at 1.91–2.25 Å, 1 Mg at 1.95 Å
O ×1; neighbours 3 Mn at 1.92–2.23 Å, 1 Mg at 1.99 Å
O ×1; neighbours 3 Mn at 1.91–2.25 Å, 1 Mg at 1.96 Å
O ×1; neighbours 3 Mn at 1.93–2.25 Å, 1 Mg at 1.99 Å
O ×1; neighbours 3 Mn at 1.92–2.25 Å, 1 Mg at 2.04 Å
O ×1; neighbours 3 Mn at 1.98–2.02 Å, 1 Mg at 2.03 Å
O ×1; neighbours 3 Mn at 1.93–2.24 Å, 1 Mg at 1.96 Å
O ×1; neighbours 3 Mn at 1.92–2.25 Å, 1 Mg at 1.96 Å
O ×1; neighbours 3 Mn at 1.86–2.14 Å, 1 Mg at 2.05 Å
O ×1; neighbours 3 Mn at 1.91–2.26 Å, 1 Mg at 1.97 Å
O ×1; neighbours 3 Mn at 1.92–2.06 Å, 1 Mg at 2.11 Å
O ×1; neighbours 3 Mn at 1.91–2.06 Å, 1 Mg at 2.15 Å
Volume 74.9 Å³ per formula unit, formation energy -2.359 eV/atom

### BePd2Ga
Space group Cm (No. 8), 8 atoms in the conventional cell
Cell: a = 9.023 Å, b = 2.814 Å, c = 4.232 Å, β = 107.11 °
Be ×2; neighbours 7 Pd at 2.42–2.63 Å, 2 Ga at 2.67 Å
Ga ×2; neighbours 7 Pd at 2.50–2.59 Å, 2 Be at 2.67 Å, 2 Ga at 2.81 Å
Pd ×2; neighbours 4 Be at 2.47–2.62 Å, 3 Ga at 2.50–2.59 Å, 6 Pd at 2.81–2.91 Å
Pd ×2; neighbours 3 Be at 2.42–2.63 Å, 4 Ga at 2.54–2.57 Å, 6 Pd at 2.81–2.91 Å
Volume 51.3 Å³ per formula unit, formation energy -0.574 eV/atom

### Cu2Cr5P6O24
Space group P1 (No. 1), 37 atoms in the conventional cell
Cell: a = 6.224 Å, b = 7.844 Å, c = 9.160 Å, α = 105.80 °, β = 107.91 °, γ = 101.82 °
Cr ×1; neighbours 6 O at 1.89–2.07 Å
Cr ×1; neighbours 6 O at 1.88–2.06 Å
Cr ×1; neighbours 6 O at 1.86–2.05 Å
Cr ×1; neighbours 6 O at 1.88–2.09 Å
Cr ×1; neighbours 6 O at 1.94–2.10 Å
Cu ×1; neighbours 5 O at 2.05–2.38 Å
Cu ×1; neighbours 5 O at 2.00–2.14 Å
P ×1; neighbours 4 O at 1.50–1.58 Å
P ×1; neighbours 4 O at 1.51–1.56 Å
P ×1; neighbours 4 O at 1.49–1.56 Å
P ×1; neighbours 4 O at 1.50–1.56 Å
P ×1; neighbours 4 O at 1.48–1.57 Å
P ×1; neighbours 4 O at 1.50–1.59 Å
O ×1; neighbours 1 P at 1.56 Å, 2 Cr at 2.00 Å
O ×1; neighbours 1 P at 1.56 Å, 2 Cr at 1.98–2.00 Å
O ×1; neighbours 1 P at 1.57 Å, 2 Cr at 2.09 Å
O ×1; neighbours 1 P at 1.59 Å, 2 Cr at 2.05–2.08 Å
O ×1; neighbours 1 P at 1.56 Å, 1 Cu at 2.00 Å, 1 Cr at 2.01 Å
O ×1; neighbours 1 P at 1.53 Å, 1 Cr at 1.95 Å, 1 Cu at 2.17 Å
O ×1; neighbours 1 P at 1.48 Å, 1 Cr at 1.91 Å
O ×1; neighbours 1 P at 1.50 Å, 1 Cr at 1.90 Å
O ×1; neighbours 1 P at 1.49 Å, 1 Cr at 1.97 Å
O ×1; neighbours 1 P at 1.50 Å, 1 Cr at 1.94 Å
O ×1; neighbours 1 P at 1.51 Å, 1 Cr at 1.86 Å
O ×1; neighbours 1 P at 1.51 Å, 1 Cr at 1.88 Å
O ×1; neighbours 1 P at 1.58 Å, 1 Cu at 2.00 Å, 1 Cr at 2.09 Å
O ×1; neighbours 1 P at 1.56 Å, 1 Cr at 1.99 Å, 1 Cu at 2.07 Å
O ×1; neighbours 1 P at 1.53 Å, 1 Cr at 1.97 Å, 1 Cu at 2.19 Å
O ×1; neighbours 1 P at 1.56 Å, 1 Cr at 2.00 Å, 1 Cu at 2.10 Å
O ×1; neighbours 1 P at 1.52 Å, 1 Cr at 1.92 Å, 1 Cu at 2.38 Å
O ×1; neighbours 1 P at 1.54 Å, 1 Cr at 1.95 Å, 1 Cu at 2.14 Å
O ×1; neighbours 1 P at 1.55 Å, 2 Cr at 2.01–2.06 Å
O ×1; neighbours 1 P at 1.55 Å, 2 Cr at 1.99–2.07 Å
O ×1; neighbours 1 P at 1.55 Å, 1 Cu at 2.02 Å, 1 Cr at 2.03 Å
O ×1; neighbours 1 P at 1.53 Å, 1 Cr at 1.94 Å, 1 Cu at 2.05 Å
O ×1; neighbours 1 P at 1.50 Å, 1 Cr at 1.89 Å
O ×1; neighbours 1 P at 1.51 Å, 1 Cr at 1.88 Å
Volume 388.6 Å³ per formula unit, formation energy -2.320 eV/atom

### Ag2CaO4
Space group I4_1/a (No. 88), 28 atoms in the conventional cell
Cell: a = 5.907 Å, c = 9.984 Å
Ca ×4; neighbours 8 O at 2.47 Å
Ag ×8; neighbours 4 O at 1.99 Å
O ×16; neighbours 2 Ag at 1.99 Å, 2 Ca at 2.47 Å
Volume 87.1 Å³ per formula unit, formation energy -1.059 eV/atom
Same arrangement of atoms: CaCu2O4, Ni2YO4, CdCu2O4, YMn2O4


# Crystal structures (±1.2 kcal/mol per atom)

ZnIr2O4
Space group Fd-3m (No. 227), 56 atoms in the conventional cell
Cell: a = 8.602 Å
Zn ×8; neighbours 4 O at 2.01 Å
Ir ×16; neighbours 6 O at 2.07 Å
O ×32; neighbours 1 Zn at 2.01 Å, 3 Ir at 2.07 Å
Volume 79.6 Å³ per formula unit, formation energy -148 kcal/mol

---

SmRe2Fe10
Space group Immm (No. 71), 26 atoms in the conventional cell
Cell: a = 4.723 Å, b = 8.468 Å, c = 8.672 Å
Sm ×2; neighbours 18 Fe at 2.99–3.25 Å, 2 Re at 3.12 Å, 2 Sm at 4.72 Å
Fe ×4; neighbours 8 Fe at 2.49–2.73 Å, 2 Re at 2.69 Å, 2 Sm at 2.99 Å
Fe ×4; neighbours 8 Fe at 2.43–2.73 Å, 2 Re at 2.61 Å, 2 Sm at 3.11 Å
Fe ×8; neighbours 8 Fe at 2.36–2.63 Å, 2 Re at 2.61 Å, 2 Sm at 3.25 Å
Fe ×4; neighbours 9 Fe at 2.40–2.65 Å, 4 Re at 2.91 Å, 1 Sm at 3.03 Å
Re ×4; neighbours 1 Re at 2.43 Å, 12 Fe at 2.61–2.91 Å, 1 Sm at 3.12 Å
Volume 173.4 Å³ per formula unit, formation energy 10 kcal/mol

---

Na2Mg2Si3Ge6S9O48
Space group P1 (No. 1), 210 atoms in the conventional cell
Cell: a = 8.126 Å, b = 14.039 Å, c = 21.712 Å, α = 89.28 °, β = 89.79 °, γ = 89.99 °
Na: neighbours 6 to 7 O at 2.23–3.05 Å
Mg: neighbours 6 O at 1.86–2.20 Å
Si: neighbours 4 O at 1.54–1.67 Å
Ge: neighbours 5 to 6 O at 1.70–2.20 Å
S: neighbours 4 O at 1.42–1.55 Å
O: neighbours 0 to 1 Si at 1.54–1.67 Å, 0 to 1 Mg at 1.86–2.20 Å, 0 to 1 Na at 2.23–3.05 Å, 0 to 1 Ge at 1.70–2.20 Å, 0 to 1 S at 1.42–1.55 Å
Volume 825.6 Å³ per formula unit, formation energy -3096 kcal/mol

---

RbScW2O8
Space group C2/c (No. 15), 48 atoms in the conventional cell
Cell: a = 10.651 Å, b = 10.007 Å, c = 7.376 Å, β = 130.61 °
Rb ×4; neighbours 12 O at 2.76–3.35 Å
Sc ×4; neighbours 8 O at 2.11–2.89 Å
W ×8; neighbours 6 O at 1.79–2.19 Å
O ×8; neighbours 2 W at 1.79–2.19 Å, 2 Rb at 2.76–2.80 Å
O ×8; neighbours 1 W at 1.80 Å, 2 Sc at 2.17–2.89 Å, 1 Rb at 2.96 Å
O ×8; neighbours 2 W at 2.03–2.06 Å, 1 Sc at 2.13 Å, 1 Rb at 2.98 Å
O ×8; neighbours 1 W at 1.80 Å, 1 Sc at 2.11 Å, 2 Rb at 2.84–3.35 Å
Volume 149.2 Å³ per formula unit, formation energy -741 kcal/mol